Relaxed crystal structure (calculated, ±0.05 eV/atom)

MnAu
Space group Pm-3m (No. 221), 2 atoms in the conventional cell
Cell: a = 3.194 Å
Mn ×1 at 0.0000 0.0000 0.0000
Au ×1 at 0.5000 0.5000 0.5000
Volume 32.6 Å³ per formula unit, formation energy -0.260 eV/atom
Same arrangement of atoms: RhZn, HoAg, OsAl, PuRu